## Crystal structures (calculated, machine-learned potential, ±1.5 kcal/mol per atom)

### TmAuGa
Space group C2/m (No. 12), 12 atoms in the conventional cell
Cell: a = 10.271 Å, b = 4.405 Å, c = 6.922 Å, β = 131.48 °
Tm ×4 at 0.9624 0.5000 0.2036
Ga ×4 at 0.6594 0.5000 0.6069
Au ×4 at 0.8241 0.0000 0.7854
Volume 58.7 Å³ per formula unit, formation energy −59 kcal/mol

### UAuGa
Space group Immm (No. 71), 12 atoms in the conventional cell
Cell: a = 4.723 Å, b = 5.974 Å, c = 8.238 Å
U ×4 at 0.5000 0.2602 0.0000
Ga ×4 at 0.5000 0.5000 0.6629
Au ×4 at 0.0000 0.5000 0.8267
Volume 58.1 Å³ per formula unit, formation energy −30 kcal/mol

### Y2AuGa
Space group Fm-3m (No. 225), 16 atoms in the conventional cell
Cell: a = 7.134 Å
Y ×8 at 0.7500 0.7500 0.7500
Ga ×4 at 0.0000 0.5000 0.0000
Au ×4 at 0.0000 0.0000 0.0000
Volume 90.8 Å³ per formula unit, formation energy −68 kcal/mol

### YAu2Ga
Space group Fm-3m (No. 225), 16 atoms in the conventional cell
Cell: a = 6.734 Å
Y ×4 at 0.5000 0.5000 0.0000
Ga ×4 at 0.5000 0.0000 0.0000
Au ×8 at 0.7500 0.2500 0.2500
Volume 76.3 Å³ per formula unit, formation energy −60 kcal/mol